## Mixtures of solids and their lowest-energy products at 0 K (computed, machine-learned potential)

CeF4 + 2 Eu ⟶ Ce + 2 EuF2   -121 ± 3 kcal/mol
AuCl3 + HfCl4: no products of lower energy found
LuN + Y: no products of lower energy found
7 P2O5 + 14 EuO ⟶ 2 P + Eu5P3O13 + 9 EuPO4   -1039 ± 18 kcal/mol
NdF3 + HF: no products of lower energy found
IrI3 + Lu ⟶ Ir + LuI3   -117 ± 2 kcal/mol
Er2O3 + Nb: no products of lower energy found
BeO + Rh: no products of lower energy found

2 CoF2 + XeF2 = Xe + 2 CoF3   −77 ± 17 kJ/mol
2 NbI5 + 5 Be = 2 Nb + 5 BeI2   −496 ± 30 kJ/mol
Dy2Se3 + U = 2 DySe + USe   −25 ± 20 kJ/mol
KBr + La: no products of lower energy found
BaCl2 + Pd: no products of lower energy found
EuBr2 + TaBr5: no products of lower energy found
6 ZrS2 + 3 Cr = Cr3S4 + 2 Zr3S4   −38 ± 70 kJ/mol
7 In2Se3 + 7 U = 5 In + 9 InSe + U7Se12   −1895 ± 150 kJ/mol
TlI + Rh: no products of lower energy found
PrI3 + NaI: no products of lower energy found

K2Te + Sc: no products of lower energy found
BaCl2 + AsCl3: no products of lower energy found